# Crystal structure (calculated, ±0.03 eV per atom)

MgSm2Mo2I8O30
Space group P1 (No. 1), 43 atoms in the conventional cell
Cell: a = 6.828 Å, b = 7.095 Å, c = 14.180 Å, α = 88.18 °, β = 87.64 °, γ = 65.26 °
Sm ×1 at 0.1196 0.5320 0.5565; neighbours 8 O at 2.27–2.68 Å
Sm ×1 at 0.9185 0.4167 0.0565; neighbours 8 O at 2.34–2.52 Å
Mg ×1 at 0.6644 0.8968 0.6127; neighbours 5 O at 1.97–2.07 Å
Mo ×1 at 0.5839 0.2514 0.7440; neighbours 6 O at 1.71–2.36 Å
Mo ×1 at 0.3973 0.7849 0.2186; neighbours 6 O at 1.73–2.25 Å
I ×1 at 0.5300 0.2296 0.9783; neighbours 3 O at 1.79–1.86 Å
I ×1 at 0.4768 0.7473 0.4529; neighbours 3 O at 1.80–1.82 Å
I ×1 at 0.7507 0.7244 0.8201; neighbours 3 O at 1.78–1.86 Å
I ×1 at 0.2344 0.2995 0.3020; neighbours 3 O at 1.79–1.84 Å
I ×1 at 0.1554 0.0382 0.6948; neighbours 4 O at 1.79–2.43 Å
I ×1 at 0.8425 0.9300 0.1804; neighbours 3 O at 1.80–1.84 Å
I ×1 at 0.7812 0.1358 0.4559; neighbours 3 O at 1.77–1.84 Å
I ×1 at 0.2352 0.8532 0.9531; neighbours 3 O at 1.81 Å
O ×1 at 0.3999 0.2902 0.8620; neighbours 1 I at 1.86 Å, 1 Mo at 2.01 Å
O ×1 at 0.6208 0.6928 0.3411; neighbours 1 I at 1.80 Å, 1 Mo at 2.25 Å
O ×1 at 0.2866 0.3440 0.0482; neighbours 1 I at 1.79 Å, 1 Sm at 2.34 Å
O ×1 at 0.7038 0.6606 0.5317; neighbours 1 I at 1.82 Å, 1 Mg at 1.98 Å, 1 Sm at 2.63 Å
O ×1 at 0.6027 0.4478 0.9736; neighbours 1 I at 1.81 Å, 1 Sm at 2.42 Å
O ×1 at 0.4283 0.5161 0.4695; neighbours 1 I at 1.81 Å, 1 Sm at 2.36 Å
O ×1 at 0.7690 0.9739 0.8315; neighbours 1 I at 1.84 Å, 1 Mo at 2.21 Å
O ×1 at 0.2348 0.0408 0.3196; neighbours 1 I at 1.84 Å, 1 Mo at 2.22 Å
O ×1 at 0.9574 0.5759 0.8994; neighbours 1 I at 1.78 Å, 1 Sm at 2.52 Å
O ×1 at 0.0840 0.3998 0.4102; neighbours 1 I at 1.80 Å, 1 Sm at 2.37 Å
O ×1 at 0.8810 0.6755 0.7002; neighbours 1 I at 1.86 Å, 1 Mg at 2.07 Å, 1 Sm at 2.51 Å
O ×1 at 0.0253 0.4045 0.2183; neighbours 1 I at 1.79 Å, 1 Sm at 2.42 Å
O ×1 at 0.4352 0.0153 0.7109; neighbours 1 I at 1.87 Å, 1 Mg at 1.97 Å, 1 Mo at 2.36 Å
O ×1 at 0.5563 0.9830 0.1979; neighbours 1 I at 1.84 Å, 1 Mo at 2.11 Å
O ×1 at 0.2454 0.8113 0.6242; neighbours 1 I at 1.79 Å, 1 Sm at 2.68 Å
O ×1 at 0.7704 0.1791 0.1229; neighbours 1 I at 1.80 Å, 1 Sm at 2.45 Å
O ×1 at 0.1015 0.2276 0.5988; neighbours 1 I at 1.82 Å, 1 Sm at 2.27 Å
O ×1 at 0.8978 0.7659 0.0791; neighbours 1 I at 1.80 Å, 1 Sm at 2.45 Å
O ×1 at 0.5451 0.0938 0.4992; neighbours 1 I at 1.84 Å, 1 Mg at 2.05 Å
O ×1 at 0.4814 0.8897 0.9637; neighbours 1 I at 1.82 Å
O ×1 at 0.7327 0.1490 0.3334; neighbours 1 I at 1.77 Å
O ×1 at 0.2618 0.7973 0.8286; neighbours 2 I at 1.81–2.43 Å
O ×1 at 0.9722 0.8689 0.4765; neighbours 1 I at 1.82 Å, 1 Sm at 2.43 Å
O ×1 at 0.0407 0.1214 0.9519; neighbours 1 I at 1.81 Å, 1 Sm at 2.43 Å
O ×1 at 0.7788 0.0931 0.6540; neighbours 1 Mo at 1.83 Å, 1 Mg at 1.97 Å
O ×1 at 0.2012 0.9297 0.1352; neighbours 1 Mo at 1.77 Å
O ×1 at 0.3755 0.4176 0.6756; neighbours 1 Mo at 1.73 Å, 1 Sm at 2.35 Å
O ×1 at 0.5986 0.5969 0.1528; neighbours 1 Mo at 1.73 Å, 1 Sm at 2.41 Å
O ×1 at 0.7295 0.3817 0.7788; neighbours 1 Mo at 1.71 Å
O ×1 at 0.2590 0.6596 0.2808; neighbours 1 Mo at 1.74 Å
Volume 623.3 Å³ per formula unit, formation energy -51.57 eV per formula unit